Crystal structures (calculated, ±0.05 eV per atom)

### Na3MgB5O10
Space group Pbca (No. 61), 152 atoms in the conventional cell
Cell: a = 7.783 Å, b = 12.152 Å, c = 18.077 Å
Na ×8 at 0.6633 0.4172 0.9191; neighbours 6 O at 2.28–3.04 Å
Na ×8 at 0.1827 0.1499 0.7539; neighbours 7 O at 2.33–2.71 Å
Na ×8 at 0.2017 0.0683 0.4333; neighbours 7 O at 2.29–3.01 Å
Mg ×8 at 0.4044 0.3189 0.4028; neighbours 4 O at 1.94–1.98 Å
B ×8 at 0.7427 0.6741 0.9277; neighbours 3 O at 1.32–1.41 Å
B ×8 at 0.5689 0.1526 0.5732; neighbours 3 O at 1.33–1.40 Å
B ×8 at 0.9873 0.9778 0.6954; neighbours 3 O at 1.32–1.41 Å
B ×8 at 0.0615 0.8529 0.7961; neighbours 3 O at 1.33–1.40 Å
B ×8 at 0.0675 0.7843 0.6637; neighbours 4 O at 1.46 Å
O ×8 at 0.0436 0.9007 0.6444; neighbours 2 B at 1.39–1.47 Å, 2 Na at 2.40–2.56 Å
O ×8 at 0.2294 0.7552 0.1320; neighbours 2 B at 1.38–1.47 Å, 2 Na at 2.44–2.58 Å
O ×8 at 0.1092 0.3481 0.0395; neighbours 1 B at 1.32 Å, 1 Mg at 1.94 Å, 1 Na at 2.29 Å
O ×8 at 0.5763 0.7295 0.2561; neighbours 2 B at 1.38–1.46 Å, 2 Na at 2.39–2.49 Å
O ×8 at 0.0775 0.2197 0.8653; neighbours 2 B at 1.38–1.47 Å, 2 Na at 2.33–3.01 Å
O ×8 at 0.2124 0.1161 0.9588; neighbours 1 B at 1.33 Å, 1 Mg at 1.97 Å, 2 Na at 2.28–2.38 Å
O ×8 at 0.5930 0.8787 0.4534; neighbours 2 B at 1.40 Å, 2 Na at 2.61–2.68 Å
O ×8 at 0.0860 0.8353 0.8682; neighbours 1 B at 1.33 Å, 1 Mg at 1.98 Å, 2 Na at 2.34–2.37 Å
O ×8 at 0.0125 0.9574 0.7712; neighbours 2 B at 1.40 Å, 2 Na at 2.71–3.04 Å
O ×8 at 0.0836 0.9280 0.3246; neighbours 1 B at 1.32 Å, 1 Mg at 1.94 Å, 3 Na at 2.42–2.76 Å
Volume 213.7 Å³ per formula unit, formation energy −51.00 eV per formula unit

### NaSbP2S6
Space group P2_1/c (No. 14), 40 atoms in the conventional cell
Cell: a = 11.201 Å, b = 7.197 Å, c = 11.564 Å, β = 108.99 °
Na ×4 at 0.4039 0.1106 0.1195; neighbours 8 S at 2.96–3.51 Å
Sb ×4 at 0.8662 0.1504 0.6784; neighbours 5 S at 2.58–2.90 Å
P ×4 at 0.2437 0.9019 0.6642; neighbours 3 S at 1.98–2.06 Å, 1 P at 2.21 Å
P ×4 at 0.7518 0.8756 0.2023; neighbours 3 S at 1.99–2.05 Å, 1 P at 2.21 Å
S ×4 at 0.1765 0.5071 0.4184; neighbours 1 P at 2.05 Å, 1 Sb at 2.68 Å, 1 Na at 2.96 Å
S ×4 at 0.3429 0.8071 0.2769; neighbours 1 P at 2.06 Å, 1 Sb at 2.58 Å, 2 Na at 3.04–3.06 Å
S ×4 at 0.1268 0.3127 0.6913; neighbours 1 P at 2.03 Å, 1 Sb at 2.85 Å, 1 Na at 3.51 Å
S ×4 at 0.4257 0.2116 0.8684; neighbours 1 P at 1.99 Å, 3 Na at 2.98–3.09 Å
S ×4 at 0.6837 0.5003 0.9586; neighbours 1 P at 1.98 Å, 1 Sb at 2.90 Å, 1 Na at 3.01 Å
S ×4 at 0.0622 0.8066 0.6061; neighbours 1 P at 2.04 Å, 1 Sb at 2.61 Å
Volume 220.4 Å³ per formula unit, formation energy −5.29 eV per formula unit

### LaFeRhSi2
Space group I-4m2 (No. 119), 10 atoms in the conventional cell
Cell: a = 4.099 Å, c = 10.046 Å
La ×2 at 0.0000 0.0000 0.0000; neighbours 10 Si at 3.20–3.68 Å, 4 Rh at 3.24 Å, 4 Fe at 3.24 Å, 4 La at 4.10 Å
Fe ×2 at 0.5000 0.0000 0.2500; neighbours 4 Si at 2.36 Å, 4 Rh at 2.90 Å, 4 La at 3.24 Å
Si ×4 at 0.5000 0.5000 0.1339; neighbours 2 Rh at 2.36 Å, 2 Fe at 2.36 Å, 5 La at 3.20–3.68 Å
Rh ×2 at 0.0000 0.5000 0.2500; neighbours 4 Si at 2.36 Å, 4 Fe at 2.90 Å, 4 La at 3.24 Å
Volume 84.4 Å³ per formula unit, formation energy −4.14 eV per formula unit

### H4NF
Space group R3c (No. 161), 144 atoms in the conventional cell
Cell: a = 8.472 Å, c = 16.161 Å
H ×6 at 0.3333 0.6667 0.4722; neighbours 1 N at 1.03 Å
H ×18 at 0.4602 0.7014 0.3848; neighbours 1 N at 1.04 Å
H ×18 at 0.2242 0.8669 0.0154; neighbours 1 N at 1.03 Å
H ×18 at 0.0470 0.6571 0.9954; neighbours 1 N at 1.03 Å
H ×18 at 0.0380 0.8513 0.9735; neighbours 1 N at 1.04 Å
H ×18 at 0.0266 0.7734 0.0722; neighbours 1 N at 1.04 Å
N ×6 at 0.3333 0.6667 0.4086; neighbours 4 H at 1.03 Å
N ×18 at 0.0839 0.7878 0.0139; neighbours 4 H at 1.03 Å
F ×6 at 0.3333 0.6667 0.5864
F ×18 at 0.6400 0.7579 0.3260
Volume 41.9 Å³ per formula unit, formation energy −5.43 eV per formula unit